Crystal structure (calculated, from a machine-learned potential, ±0.03 eV per atom)

NaCu3GeSe4
Space group P-43m (No. 215), 9 atoms in the conventional cell
Cell: a = 5.959 Å
Na ×1 at 0.5000 0.5000 0.5000; neighbours 4 Se at 2.82 Å
Cu ×3 at 0.0000 0.5000 0.0000; neighbours 4 Se at 2.51 Å
Ge ×1 at 0.0000 0.0000 0.0000; neighbours 4 Se at 2.34 Å
Se ×4 at 0.2268 0.2268 0.2268; neighbours 1 Ge at 2.34 Å, 3 Cu at 2.51 Å, 1 Na at 2.82 Å
Volume 211.6 Å³ per formula unit, formation energy -3.08 eV per formula unit
Same arrangement of atoms: KCu3MnSe4, RbCu3MnSe4, NaCu3VSe4, MgCu3VSe4